Polymorphs of IrBiTe (computed, ±7 meV/atom)

a) F-43m, 79.1 Å³ per formula unit, energy above the lowest 1408 meV/atom; a = 6.814 Å
   Bi (0.500, 0.000, 0.500): 4 Ir at 2.95 Å, 4 Te at 2.95 Å
   Te (0.250, 0.250, 0.250): 4 Bi at 2.95 Å, 6 Ir at 3.41 Å
   Ir (0.250, 0.750, 0.250): 4 Bi at 2.95 Å, 6 Te at 3.41 Å
b) P2_13, 68.5 Å³ per formula unit, energy above the lowest 0 meV/atom; a = 6.495 Å
   Bi (0.632, 0.368, 0.868): 3 Ir at 2.72 Å, 1 Te at 2.89 Å
   Te (0.374, 0.626, 0.126): 3 Ir at 2.65 Å, 1 Bi at 2.89 Å
   Ir (0.993, 0.007, 0.507): 3 Te at 2.65 Å, 3 Bi at 2.72 Å